## Relaxed crystal structure (calculated, ±1.2 kcal/mol per atom)

Sc2Nb3Ge4
Space group Pnma (No. 62), 36 atoms in the conventional cell
Cell: a = 6.799 Å, b = 13.223 Å, c = 6.966 Å
Sc ×8 at 0.9932 0.9064 0.6759
Nb ×8 at 0.1569 0.8741 0.1709
Nb ×4 at 0.3330 0.7500 0.4901
Ge ×8 at 0.1812 0.0397 0.9644
Ge ×4 at 0.9578 0.7500 0.3886
Ge ×4 at 0.1924 0.7500 0.8518
Volume 156.6 Å³ per formula unit, formation energy -165 kcal/mol

---

## Relaxed crystal structures

NbO2F
Space group Cc (No. 9), 48 atoms in the conventional cell
Cell: a = 18.093 Å, b = 5.447 Å, c = 7.619 Å, β = 113.57 °
Nb ×4; neighbours 4 O at 1.77–2.13 Å, 2 F at 1.99–2.05 Å
Nb ×4; neighbours 4 O at 1.76–2.14 Å, 2 F at 1.97–2.06 Å
Nb ×4; neighbours 4 O at 1.80–2.09 Å, 2 F at 2.16–2.21 Å
O ×4; neighbours 2 Nb at 1.77–2.13 Å
O ×4; neighbours 2 Nb at 1.85–1.98 Å
O ×4; neighbours 2 Nb at 1.76–2.14 Å
O ×4; neighbours 2 Nb at 1.89 Å
O ×4; neighbours 2 Nb at 1.83–2.09 Å
O ×4; neighbours 2 Nb at 1.80–2.04 Å
F ×4; neighbours 2 Nb at 2.05 Å
F ×4; neighbours 2 Nb at 1.97–2.21 Å
F ×4; neighbours 2 Nb at 1.99–2.16 Å
Volume 57.4 Å³ per formula unit, formation energy -270 kcal/mol

CoFe4Bi5O15
Space group P1 (No. 1), 50 atoms in the conventional cell
Cell: a = 5.507 Å, b = 9.618 Å, c = 12.398 Å, α = 97.95 °, β = 102.77 °, γ = 106.58 °
Fe ×1; neighbours 6 O at 1.95–2.10 Å
Fe ×1; neighbours 6 O at 1.94–2.11 Å
Fe ×1; neighbours 6 O at 1.94–2.10 Å
Fe ×1; neighbours 6 O at 1.93–2.16 Å
Fe ×1; neighbours 6 O at 1.93–2.20 Å
Fe ×1; neighbours 6 O at 1.93–2.12 Å
Fe ×1; neighbours 6 O at 1.92–2.14 Å
Fe ×1; neighbours 6 O at 1.91–2.12 Å
Co ×1; neighbours 6 O at 1.92–1.94 Å
Co ×1; neighbours 6 O at 1.92–1.94 Å
Bi ×1; neighbours 6 O at 2.27–2.50 Å
Bi ×1; neighbours 6 O at 2.27–2.49 Å
Bi ×1; neighbours 6 O at 2.23–2.58 Å
Bi ×1; neighbours 6 O at 2.23–2.57 Å
Bi ×1; neighbours 6 O at 2.27–2.50 Å
Bi ×1; neighbours 6 O at 2.24–2.55 Å
Bi ×1; neighbours 6 O at 2.24–2.55 Å
Bi ×1; neighbours 6 O at 2.26–2.49 Å
Bi ×1; neighbours 6 O at 2.21–2.56 Å
Bi ×1; neighbours 6 O at 2.23–2.52 Å
O ×1; neighbours 2 Fe at 1.94–2.06 Å, 2 Bi at 2.25–2.57 Å
O ×1; neighbours 2 Fe at 1.95–2.07 Å, 2 Bi at 2.25–2.50 Å
O ×1; neighbours 1 Co at 1.93 Å, 1 Fe at 2.13 Å, 2 Bi at 2.24–2.45 Å
O ×1; neighbours 1 Co at 1.94 Å, 1 Fe at 2.12 Å, 2 Bi at 2.24–2.49 Å
O ×1; neighbours 2 Fe at 1.95–2.05 Å, 2 Bi at 2.26–2.58 Å
O ×1; neighbours 2 Fe at 1.95–2.07 Å, 2 Bi at 2.27–2.52 Å
O ×1; neighbours 2 Fe at 1.94–2.04 Å, 2 Bi at 2.34–2.48 Å
O ×1; neighbours 1 Co at 1.92 Å, 1 Fe at 2.16 Å, 2 Bi at 2.28–2.42 Å
O ×1; neighbours 1 Co at 1.92 Å, 1 Fe at 2.20 Å, 2 Bi at 2.21–2.48 Å
O ×1; neighbours 2 Fe at 1.95–2.12 Å, 2 Bi at 2.23–2.51 Å
O ×1; neighbours 1 Co at 1.93 Å, 1 Fe at 2.14 Å, 2 Bi at 2.27–2.44 Å
O ×1; neighbours 1 Co at 1.94 Å, 1 Fe at 2.12 Å, 2 Bi at 2.25–2.44 Å
O ×1; neighbours 2 Fe at 1.95–2.05 Å, 2 Bi at 2.27–2.50 Å
O ×1; neighbours 2 Fe at 1.94–2.07 Å, 2 Bi at 2.28–2.47 Å
O ×1; neighbours 2 Fe at 1.94–2.08 Å, 2 Bi at 2.31–2.45 Å
O ×1; neighbours 2 Fe at 1.94–2.10 Å, 2 Bi at 2.33–2.45 Å
O ×1; neighbours 1 Co at 1.94 Å, 1 Fe at 1.97 Å, 2 Bi at 2.33–2.48 Å
O ×1; neighbours 1 Co at 1.94 Å, 1 Fe at 1.95 Å, 2 Bi at 2.27–2.51 Å
O ×1; neighbours 2 Fe at 1.91–2.10 Å, 2 Bi at 2.27–2.48 Å
O ×1; neighbours 2 Fe at 1.93–2.11 Å, 2 Bi at 2.28–2.48 Å
O ×1; neighbours 2 Fe at 1.92–2.08 Å, 2 Bi at 2.23–2.55 Å
O ×1; neighbours 1 Co at 1.94 Å, 1 Fe at 1.97 Å, 2 Bi at 2.27–2.47 Å
O ×1; neighbours 1 Co at 1.93 Å, 1 Fe at 1.98 Å, 2 Bi at 2.30–2.50 Å
O ×1; neighbours 2 Fe at 1.94–2.08 Å, 2 Bi at 2.28–2.52 Å
O ×1; neighbours 2 Fe at 1.93–2.09 Å, 2 Bi at 2.23–2.55 Å
O ×1; neighbours 2 Fe at 1.93–2.08 Å, 2 Bi at 2.25–2.52 Å
O ×1; neighbours 1 Co at 1.94 Å, 1 Fe at 1.97 Å, 2 Bi at 2.29–2.47 Å
O ×1; neighbours 1 Co at 1.93 Å, 1 Fe at 1.96 Å, 2 Bi at 2.37–2.39 Å
O ×1; neighbours 2 Fe at 1.93–2.06 Å, 2 Bi at 2.29–2.49 Å
O ×1; neighbours 2 Fe at 1.93–2.07 Å, 2 Bi at 2.24–2.56 Å
Volume 299.7 Å³ per formula unit, formation energy -798 kcal/mol

Li4Co2MnO7
Space group C2 (No. 5), 56 atoms in the conventional cell
Cell: a = 4.854 Å, b = 19.664 Å, c = 4.949 Å, β = 108.94 °
Li ×2; neighbours 6 O at 1.97–2.15 Å
Li ×2; neighbours 6 O at 2.03–2.18 Å
Li ×2; neighbours 6 O at 1.97–2.12 Å
Li ×2; neighbours 6 O at 2.05–2.11 Å
Li ×2; neighbours 6 O at 2.06–2.10 Å
Li ×2; neighbours 6 O at 1.97–2.13 Å
Li ×2; neighbours 6 O at 2.06–2.12 Å
Li ×2; neighbours 6 O at 2.00–2.04 Å
Mn ×2; neighbours 6 O at 1.87–1.95 Å
Mn ×2; neighbours 6 O at 1.84–1.97 Å
Co ×2; neighbours 6 O at 1.91–1.94 Å
Co ×2; neighbours 6 O at 1.90–1.93 Å
Co ×2; neighbours 6 O at 1.91 Å
Co ×2; neighbours 6 O at 1.89–1.93 Å
O ×4; neighbours 1 Co at 1.89 Å, 1 Mn at 1.89 Å, 4 Li at 1.97–2.11 Å
O ×4; neighbours 1 Mn at 1.87 Å, 1 Co at 1.91 Å, 4 Li at 1.97–2.06 Å
O ×4; neighbours 1 Mn at 1.84 Å, 1 Co at 1.92 Å, 4 Li at 1.97–2.15 Å
O ×4; neighbours 1 Mn at 1.91 Å, 2 Co at 1.93 Å, 3 Li at 2.09–2.18 Å
O ×4; neighbours 2 Co at 1.91 Å, 1 Mn at 1.97 Å, 3 Li at 2.08–2.12 Å
O ×4; neighbours 3 Co at 1.90–1.93 Å, 3 Li at 2.05–2.13 Å
O ×4; neighbours 2 Co at 1.91 Å, 1 Mn at 1.95 Å, 3 Li at 2.06–2.12 Å
Volume 111.7 Å³ per formula unit, formation energy -627 kcal/mol

Nd3In5
Space group Cmcm (No. 63), 32 atoms in the conventional cell
Cell: a = 10.053 Å, b = 8.173 Å, c = 10.342 Å
Nd ×4; neighbours 9 In at 3.13–3.50 Å, 8 Nd at 4.06–4.52 Å
Nd ×8; neighbours 10 In at 3.23–3.48 Å, 7 Nd at 4.06–4.52 Å
In ×4; neighbours 6 In at 3.11–3.42 Å, 5 Nd at 3.13–3.31 Å
In ×8; neighbours 4 In at 2.98–3.36 Å, 6 Nd at 3.16–3.40 Å
In ×8; neighbours 4 In at 2.98–3.42 Å, 6 Nd at 3.17–3.50 Å
Volume 212.4 Å³ per formula unit, formation energy -123 kcal/mol